# Crystal structures (calculated, ±0.05 eV/atom)

CePdAl3
Space group I-4m2 (No. 119), 10 atoms in the conventional cell
Cell: a = 4.192 Å, c = 11.008 Å
Ce ×2 at 0.0000 0.0000 0.0000; neighbours 12 Al at 3.23–3.46 Å, 4 Pd at 3.46 Å, 4 Ce at 4.19 Å
Al ×4 at 0.5000 0.5000 0.1162; neighbours 3 Al at 2.56 Å, 2 Pd at 2.56 Å, 4 Ce at 3.23 Å
Al ×2 at 0.0000 0.5000 0.2500; neighbours 4 Al at 2.56 Å, 4 Pd at 2.96 Å, 4 Ce at 3.46 Å
Pd ×2 at 0.5000 0.0000 0.2500; neighbours 8 Al at 2.56–2.96 Å, 4 Ce at 3.46 Å
Volume 96.7 Å³ per formula unit, formation energy -0.678 eV/atom

CePdAl6
Space group P4/mmm (No. 123), 8 atoms in the conventional cell
Cell: a = 4.289 Å, c = 8.284 Å
Ce ×1 at 0.0000 0.0000 0.5000; neighbours 16 Al at 3.28–3.50 Å, 2 Pd at 4.14 Å, 4 Ce at 4.29 Å
Al ×2 at 0.5000 0.5000 0.3507; neighbours 5 Al at 2.47–2.63 Å, 4 Ce at 3.28 Å
Al ×4 at 0.0000 0.5000 0.1664; neighbours 2 Pd at 2.55 Å, 3 Al at 2.63–2.76 Å, 2 Ce at 3.50 Å
Pd ×1 at 0.0000 0.0000 0.0000; neighbours 8 Al at 2.55 Å, 2 Ce at 4.14 Å
Volume 152.4 Å³ per formula unit, formation energy -0.529 eV/atom

# Crystal structure (±1.2 kcal/mol per atom)

### CePdAl4
Space group Cmcm (No. 63), 24 atoms in the conventional cell
Cell: a = 4.227 Å, b = 15.928 Å, c = 6.652 Å
Ce ×4; neighbours 13 Al at 2.96–3.48 Å, 4 Pd at 3.36–3.76 Å, 4 Ce at 4.23–4.90 Å
Al ×4; neighbours 1 Pd at 2.40 Å, 4 Al at 2.93 Å, 3 Ce at 2.96–3.39 Å
Al ×4; neighbours 6 Al at 2.93–2.97 Å, 4 Ce at 3.24 Å
Al ×8; neighbours 3 Pd at 2.48–2.57 Å, 2 Al at 2.65–2.97 Å, 3 Ce at 3.13–3.48 Å
Pd ×4; neighbours 7 Al at 2.40–2.57 Å, 4 Ce at 3.36–3.76 Å
Volume 112.0 Å³ per formula unit, formation energy -94 kcal/mol